Relaxed crystal structure (computed, machine-learned potential, ±3 kJ/mol per atom)

### KTlF3
Space group Fm-3m (No. 225), 40 atoms in the conventional cell
Cell: a = 9.367 Å
K ×8 at 0.7500 0.7500 0.7500
Tl ×4 at 0.5000 0.0000 0.0000
Tl ×4 at 0.5000 0.5000 0.0000
F ×24 at 0.2276 0.5000 0.5000
Volume 102.7 Å³ per formula unit, formation energy -1085 kJ/mol
Same arrangement of atoms: CsTlF3, RbInF3, CsTlI3, CsInBr3